Polymorphs of Li4CrFe3O8 (computed, ±7 meV/atom)

1) P-1, 141.8 Å³ per formula unit, relative energy 0 meV/atom
   Li: 6 O at 2.11–2.17 Å
   Cr: 6 O at 1.99 Å
   Fe: 6 O at 2.02 Å
   O: 1 to 3 Fe at 2.02 Å, 3 Li at 2.11–2.17 Å, 0 to 2 Cr at 1.99 Å

2) R-3m, 141.8 Å³ per formula unit, relative energy 1 meV/atom
   Li: 6 O at 2.12–2.14 Å
   Cr: 6 O at 2.00 Å
   Fe: 6 O at 2.02 Å
   O: 2 to 3 Fe at 2.02 Å, 3 Li at 2.12–2.14 Å, 0 to 1 Cr at 2.00 Å

3) P2/m, 141.8 Å³ per formula unit, relative energy 0 meV/atom
   Li: 6 O at 2.12–2.15 Å
   Cr: 6 O at 1.99 Å
   Fe: 6 O at 2.02 Å
   O: 0 to 1 Cr at 1.99 Å, 2 to 3 Fe at 2.02 Å, 3 Li at 2.12–2.15 Å

Crystal structures (±0.05 eV/atom)

### Li4Cr3Fe3W2O16
Space group P1 (No. 1), 28 atoms in the conventional cell
Cell: a = 5.864 Å, b = 5.872 Å, c = 9.539 Å, α = 90.83 °, β = 90.06 °, γ = 119.86 °
Li ×1 at 0.3355 0.6693 0.0912
Li ×1 at 0.9941 0.9973 0.0126
Li ×1 at 0.9932 0.9880 0.5117
Li ×1 at 0.6692 0.3376 0.5948
Cr ×1 at 0.1705 0.8279 0.7854
Cr ×1 at 0.6587 0.8300 0.7845
Cr ×1 at 0.8295 0.6557 0.2849
Fe ×1 at 0.1701 0.3416 0.7836
Fe ×1 at 0.3412 0.1680 0.2862
Fe ×1 at 0.8170 0.1623 0.2814
W ×1 at 0.3271 0.6598 0.5121
W ×1 at 0.6626 0.3316 0.0096
O ×1 at 0.1653 0.8164 0.4122
O ×1 at 0.4809 0.9631 0.6601
O ×1 at 0.3373 0.6709 0.8907
O ×1 at 0.9993 0.9971 0.6968
O ×1 at 0.9964 0.9969 0.1993
O ×1 at 0.6500 0.8237 0.4072
O ×1 at 0.0413 0.5392 0.6494
O ×1 at 0.4992 0.5410 0.6471
O ×1 at 0.8309 0.6549 0.9043
O ×1 at 0.1639 0.3422 0.4213
O ×1 at 0.5386 0.4969 0.1472
O ×1 at 0.9629 0.4848 0.1544
O ×1 at 0.6723 0.3358 0.3921
O ×1 at 0.3446 0.1609 0.9153
O ×1 at 0.5290 0.0404 0.1437
O ×1 at 0.8195 0.1666 0.9131
Volume 284.8 Å³ per formula unit, formation energy -2.141 eV/atom

### Mg14CrFe
Space group Amm2 (No. 38), 32 atoms in the conventional cell
Cell: a = 10.002 Å, b = 6.248 Å, c = 10.811 Å
Mg ×2 at 0.5000 0.5000 0.8344
Mg ×2 at 0.5000 0.0000 0.8350
Mg ×4 at 0.0000 0.2491 0.5868
Mg ×4 at 0.5000 0.2507 0.5824
Mg ×8 at 0.2335 0.2473 0.4129
Mg ×4 at 0.2424 0.5000 0.6704
Mg ×4 at 0.2472 0.0000 0.6691
Cr ×2 at 0.0000 0.0000 0.8319
Fe ×2 at 0.0000 0.5000 0.8309
Volume 337.8 Å³ per formula unit, formation energy 0.131 eV/atom

### Mg14CrFe
Space group P-6m2 (No. 187), 16 atoms in the conventional cell
Cell: a = 6.252 Å, c = 9.968 Å
Mg ×3 at 0.6657 0.8328 0.0000
Mg ×3 at 0.6687 0.8344 0.5000
Mg ×6 at 0.8275 0.1725 0.2457
Mg ×2 at 0.3333 0.6667 0.2510
Cr ×1 at 0.6667 0.3333 0.5000
Fe ×1 at 0.6667 0.3333 0.0000
Volume 337.4 Å³ per formula unit, formation energy 0.133 eV/atom
Same arrangement of atoms: Mg14LaCr, Mg14NbGa, Mg14CoCd, Mg14YW

### Mg6CrFe
Space group Amm2 (No. 38), 16 atoms in the conventional cell
Cell: a = 4.877 Å, b = 6.095 Å, c = 10.579 Å
Mg ×4 at 0.0000 0.2499 0.0818
Mg ×4 at 0.5000 0.7465 0.4124
Mg ×2 at 0.5000 0.5000 0.1748
Mg ×2 at 0.5000 0.0000 0.1723
Cr ×2 at 0.0000 0.0000 0.3327
Fe ×2 at 0.0000 0.5000 0.3323
Volume 157.2 Å³ per formula unit, formation energy 0.262 eV/atom

### MgNiCr2Fe3P6O24
Space group R3 (No. 146), 111 atoms in the conventional cell
Cell: a = 8.519 Å, c = 20.403 Å
Mg ×3 at 0.6667 0.3333 0.7080
Cr ×3 at 0.6667 0.3333 0.3335
Cr ×3 at 0.6667 0.3333 0.8429
Fe ×3 at 0.6667 0.3333 0.1884
Fe ×3 at 0.6667 0.3333 0.9886
Fe ×3 at 0.6667 0.3333 0.5858
Ni ×3 at 0.6667 0.3333 0.4658
P ×9 at 0.3338 0.3622 0.9211
P ×9 at 0.7020 0.7013 0.7554
O ×9 at 0.6275 0.5100 0.0297
O ×9 at 0.1666 0.1716 0.9307
O ×9 at 0.3337 0.4693 0.8611
O ×9 at 0.4989 0.3349 0.9127
O ×9 at 0.4513 0.1543 0.1480
O ×9 at 0.5150 0.6781 0.7352
O ×9 at 0.6740 0.5125 0.7740
O ×9 at 0.4723 0.3304 0.6462
Volume 427.4 Å³ per formula unit, formation energy -2.260 eV/atom

### MgNiCr2Fe3P6O24
Space group P1 (No. 1), 37 atoms in the conventional cell
Cell: a = 8.217 Å, b = 8.335 Å, c = 8.460 Å, α = 118.42 °, β = 91.94 °, γ = 117.45 °
Mg ×1 at 0.3903 0.1156 0.8857
Cr ×1 at 0.9906 0.0019 0.0045
Cr ×1 at 0.4964 0.9909 0.4853
Fe ×1 at 0.1173 0.6643 0.8232
Fe ×1 at 0.3655 0.2984 0.6532
Fe ×1 at 0.6415 0.7118 0.3545
Ni ×1 at 0.8679 0.3049 0.1592
P ×1 at 0.7694 0.5297 0.9765
P ×1 at 0.0553 0.7957 0.5434
P ×1 at 0.4516 0.2302 0.2605
P ×1 at 0.5431 0.8005 0.7538
P ×1 at 0.9445 0.1912 0.4479
P ×1 at 0.2464 0.4622 0.0304
O ×1 at 0.3241 0.3308 0.8991
O ×1 at 0.4868 0.5776 0.7024
O ×1 at 0.9093 0.6981 0.9322
O ×1 at 0.1108 0.1850 0.5196
O ×1 at 0.8752 0.4571 0.0414
O ×1 at 0.5994 0.3235 0.7898
O ×1 at 0.0757 0.8552 0.7556
O ×1 at 0.2659 0.9834 0.5827
O ×1 at 0.3843 0.8417 0.8186
O ×1 at 0.4526 0.1754 0.4109
O ×1 at 0.7414 0.9646 0.9104
O ×1 at 0.9648 0.4065 0.5853
O ×1 at 0.0378 0.5890 0.4071
O ×1 at 0.2504 0.0628 0.0980
O ×1 at 0.5572 0.8375 0.5919
O ×1 at 0.5923 0.2124 0.1520
O ×1 at 0.7442 0.0196 0.4288
O ×1 at 0.9395 0.1474 0.2483
O ×1 at 0.3937 0.6585 0.2236
O ×1 at 0.1828 0.5453 0.9321
O ×1 at 0.8937 0.8174 0.4930
O ×1 at 0.0838 0.2916 0.0536
O ×1 at 0.4849 0.4520 0.3486
O ×1 at 0.6910 0.6421 0.1184
Volume 427.7 Å³ per formula unit, formation energy -2.279 eV/atom